Relaxed crystal structures (computed, machine-learned potential, ±0.04 eV per atom)

Er2P4O13
Space group P2_1/c (No. 14), 76 atoms in the conventional cell
Cell: a = 8.899 Å, b = 9.502 Å, c = 13.882 Å, β = 107.38 °
Er ×4; neighbours 6 O at 2.16–2.36 Å
Er ×4; neighbours 6 O at 2.16–2.32 Å
P ×4; neighbours 4 O at 1.50–1.59 Å
P ×4; neighbours 4 O at 1.48–1.60 Å
P ×4; neighbours 4 O at 1.48–1.60 Å
P ×4; neighbours 4 O at 1.49–1.59 Å
O ×4; neighbours 2 P at 1.60 Å
O ×4; neighbours 1 P at 1.50 Å, 1 Er at 2.17 Å
O ×4; neighbours 1 P at 1.53 Å, 2 Er at 2.31 Å
O ×4; neighbours 1 P at 1.48 Å, 1 Er at 2.19 Å
O ×4; neighbours 2 P at 1.57–1.59 Å
O ×4; neighbours 1 P at 1.50 Å, 1 Er at 2.16 Å
O ×4; neighbours 1 P at 1.49 Å, 1 Er at 2.23 Å
O ×4; neighbours 1 P at 1.49 Å, 1 Er at 2.16 Å
O ×4; neighbours 1 P at 1.48 Å, 1 Er at 2.18 Å
O ×4; neighbours 1 P at 1.49 Å, 1 Er at 2.25 Å
O ×4; neighbours 2 P at 1.56–1.59 Å
O ×4; neighbours 1 P at 1.50 Å, 1 Er at 2.20 Å
O ×4; neighbours 1 P at 1.55 Å, 2 Er at 2.33–2.36 Å
Volume 280.1 Å³ per formula unit, formation energy -56.95 eV per formula unit

---

ErP3O9
Space group P2_1/c (No. 14), 156 atoms in the conventional cell
Cell: a = 11.221 Å, b = 19.912 Å, c = 10.027 Å, β = 97.60 °
Er ×4; neighbours 6 O at 2.22–2.26 Å
Er ×4; neighbours 6 O at 2.20–2.23 Å
Er ×2; neighbours 6 O at 2.22–2.24 Å
Er ×2; neighbours 6 O at 2.21–2.23 Å
P ×4; neighbours 4 O at 1.48–1.59 Å
P ×4; neighbours 4 O at 1.48–1.59 Å
P ×4; neighbours 4 O at 1.48–1.59 Å
P ×4; neighbours 4 O at 1.48–1.59 Å
P ×4; neighbours 4 O at 1.48–1.59 Å
P ×4; neighbours 4 O at 1.48–1.59 Å
P ×4; neighbours 4 O at 1.48–1.58 Å
P ×4; neighbours 4 O at 1.48–1.60 Å
P ×4; neighbours 4 O at 1.48–1.59 Å
O ×4; neighbours 1 P at 1.48 Å, 1 Er at 2.22 Å
O ×4; neighbours 1 P at 1.48 Å, 1 Er at 2.20 Å
O ×4; neighbours 1 P at 1.48 Å, 1 Er at 2.21 Å
O ×4; neighbours 1 P at 1.48 Å, 1 Er at 2.21 Å
O ×4; neighbours 1 P at 1.48 Å, 1 Er at 2.24 Å
O ×4; neighbours 1 P at 1.48 Å, 1 Er at 2.24 Å
O ×4; neighbours 1 P at 1.49 Å, 1 Er at 2.26 Å
O ×4; neighbours 1 P at 1.48 Å, 1 Er at 2.22 Å
O ×4; neighbours 1 P at 1.48 Å, 1 Er at 2.23 Å
O ×4; neighbours 1 P at 1.48 Å, 1 Er at 2.20 Å
O ×4; neighbours 1 P at 1.48 Å, 1 Er at 2.24 Å
O ×4; neighbours 1 P at 1.48 Å, 1 Er at 2.24 Å
O ×4; neighbours 2 P at 1.59 Å
O ×4; neighbours 2 P at 1.58 Å
O ×4; neighbours 2 P at 1.59 Å
O ×4; neighbours 2 P at 1.59 Å
O ×4; neighbours 2 P at 1.58 Å
O ×4; neighbours 2 P at 1.59 Å
O ×4; neighbours 1 P at 1.48 Å, 1 Er at 2.22 Å
O ×4; neighbours 1 P at 1.48 Å, 1 Er at 2.22 Å
O ×4; neighbours 1 P at 1.48 Å, 1 Er at 2.23 Å
O ×4; neighbours 1 P at 1.48 Å, 1 Er at 2.23 Å
O ×4; neighbours 1 P at 1.48 Å, 1 Er at 2.22 Å
O ×4; neighbours 1 P at 1.48 Å, 1 Er at 2.23 Å
O ×4; neighbours 2 P at 1.58 Å
O ×4; neighbours 2 P at 1.59 Å
O ×4; neighbours 2 P at 1.58 Å
Volume 185.1 Å³ per formula unit, formation energy -37.05 eV per formula unit

---

RbErP2O7
Space group P2_1/c (No. 14), 44 atoms in the conventional cell
Cell: a = 7.641 Å, b = 10.894 Å, c = 8.625 Å, β = 105.57 °
Rb ×4; neighbours 10 O at 2.90–3.46 Å
Er ×4; neighbours 6 O at 2.18–2.25 Å
P ×4; neighbours 4 O at 1.50–1.61 Å
P ×4; neighbours 4 O at 1.51–1.61 Å
O ×4; neighbours 1 P at 1.50 Å, 1 Er at 2.18 Å, 1 Rb at 3.45 Å
O ×4; neighbours 1 P at 1.51 Å, 1 Er at 2.22 Å, 1 Rb at 3.40 Å
O ×4; neighbours 1 P at 1.51 Å, 1 Er at 2.22 Å, 2 Rb at 3.24–3.39 Å
O ×4; neighbours 1 P at 1.52 Å, 1 Er at 2.25 Å, 2 Rb at 2.92–3.09 Å
O ×4; neighbours 1 P at 1.52 Å, 1 Er at 2.24 Å, 2 Rb at 2.90–3.11 Å
O ×4; neighbours 1 P at 1.51 Å, 1 Er at 2.23 Å, 1 Rb at 2.91 Å
O ×4; neighbours 2 P at 1.61 Å, 1 Rb at 3.46 Å
Volume 172.9 Å³ per formula unit, formation energy -33.34 eV per formula unit

---

Er2Pa2O5
Space group Pm (No. 6), 9 atoms in the conventional cell
Cell: a = 4.181 Å, b = 8.469 Å, c = 4.200 Å, β = 94.85 °
Er ×1; neighbours 2 O at 2.20 Å
Er ×1; neighbours 8 O at 2.24–2.54 Å
Pa ×2; neighbours 5 O at 2.17–2.35 Å
O ×2; neighbours 2 Pa at 2.17–2.30 Å, 2 Er at 2.45–2.54 Å
O ×1; neighbours 2 Er at 2.24 Å, 2 Pa at 2.35 Å
O ×2; neighbours 2 Er at 2.20–2.44 Å, 2 Pa at 2.25–2.30 Å
Volume 148.2 Å³ per formula unit, formation energy -27.13 eV per formula unit

---

Er2Pt2O7
Space group Fd-3m (No. 227), 88 atoms in the conventional cell
Cell: a = 10.099 Å
Er ×16; neighbours 8 O at 2.19–2.40 Å
Pt ×16; neighbours 6 O at 2.01 Å
O ×48; neighbours 2 Pt at 2.01 Å, 2 Er at 2.40 Å
O ×8; neighbours 4 Er at 2.19 Å
Volume 128.7 Å³ per formula unit, formation energy -24.97 eV per formula unit
Same arrangement of atoms: Sc2Pt2O7, V2Si2O7, Y2W2O7, Co2In2O7

---

Er2Pt2O5
Space group P2/m (No. 10), 9 atoms in the conventional cell
Cell: a = 6.153 Å, b = 3.084 Å, c = 6.172 Å, β = 104.79 °
Er ×2; neighbours 7 O at 2.22–2.44 Å
Pt ×1; neighbours 6 O at 2.00–2.05 Å
Pt ×1; neighbours 2 O at 2.02 Å
O ×2; neighbours 1 Pt at 2.00 Å, 4 Er at 2.40–2.43 Å
O ×1; neighbours 4 Er at 2.22 Å
O ×2; neighbours 3 Pt at 2.02–2.05 Å, 1 Er at 2.44 Å
Volume 113.2 Å³ per formula unit, formation energy -18.39 eV per formula unit

---

RbErS2O9
Space group P2_1/c (No. 14), 52 atoms in the conventional cell
Cell: a = 9.743 Å, b = 8.856 Å, c = 10.189 Å, β = 118.30 °
Rb ×4; neighbours 11 O at 2.75–3.66 Å
Er ×4; neighbours 9 O at 2.30–2.66 Å
S ×4; neighbours 4 O at 1.47 Å
S ×4; neighbours 4 O at 1.46 Å
O ×4; neighbours 1 S at 1.48 Å, 1 Er at 2.37 Å, 1 Rb at 2.92 Å
O ×4; neighbours 1 S at 1.47 Å, 1 Er at 2.33 Å, 1 Rb at 3.02 Å
O ×4; neighbours 1 S at 1.46 Å, 1 Er at 2.32 Å, 1 Rb at 3.00 Å
O ×4; neighbours 1 S at 1.47 Å, 1 Er at 2.46 Å, 1 Rb at 2.76 Å
O ×4; neighbours 1 Er at 2.66 Å, 1 Rb at 3.35 Å
O ×4; neighbours 1 S at 1.48 Å, 1 Er at 2.38 Å, 1 Rb at 2.90 Å
O ×4; neighbours 1 S at 1.47 Å, 1 Er at 2.46 Å, 1 Rb at 2.75 Å
O ×4; neighbours 1 S at 1.47 Å, 1 Er at 2.30 Å, 2 Rb at 3.06–3.66 Å
O ×4; neighbours 1 S at 1.47 Å, 1 Er at 2.30 Å, 2 Rb at 3.06–3.62 Å
Volume 193.5 Å³ per formula unit, formation energy -25.97 eV per formula unit

---

Rb3ErV2O8
Space group P-3m1 (No. 164), 14 atoms in the conventional cell
Cell: a = 5.960 Å, c = 7.770 Å
Rb ×2; neighbours 10 O at 2.71–3.26 Å
Rb ×1; neighbours 12 O at 3.13–3.46 Å
Er ×1; neighbours 6 O at 2.24 Å
V ×2; neighbours 4 O at 1.65–1.74 Å
O ×2; neighbours 1 V at 1.65 Å, 4 Rb at 2.71–3.46 Å
O ×6; neighbours 1 V at 1.74 Å, 1 Er at 2.24 Å, 4 Rb at 2.99–3.26 Å
Volume 239.0 Å³ per formula unit, formation energy -38.42 eV per formula unit
Same arrangement of atoms: K3NaBe2F8, Rb3YV2O8, K3ScV2O8, Rb3NaBe2F8